## Crystal structures of Y2O3 (calculated, machine-learned potential, ±3 kJ/mol)

A) C2/m, 67.9 Å³ per formula unit, relative energy 15.7 kJ/mol; a = 13.881 Å, b = 3.477 Å, c = 8.581 Å, β = 100.2 °
   Y: 7 O at 2.18–3.14 Å
   O: 4 to 6 Y at 2.18–3.14 Å
B) R-3c, 72.0 Å³ per formula unit, relative energy 23.6 kJ/mol; a = 5.762 Å, c = 15.032 Å
   Y: 6 O at 2.23–2.34 Å
   O: 4 Y at 2.23–2.34 Å
C) Ia-3, 73.9 Å³ per formula unit, relative energy 0.0 kJ/mol; a = 10.573 Å
   Y: 6 O at 2.24–2.32 Å
   O: 4 Y at 2.24–2.32 Å
D) P1, 74.7 Å³ per formula unit, relative energy 126.3 kJ/mol; a = 11.036 Å, b = 11.426 Å, c = 11.979 Å, α = 92.6 °, β = 93.6 °, γ = 96.7 °
   Y: 5 to 7 O at 2.05–3.17 Å
   O: 3 to 6 Y at 2.05–3.17 Å
E) P-4m2, 77.4 Å³ per formula unit, relative energy 142.6 kJ/mol; a = 3.754 Å, c = 5.494 Å
   Y: 6 O at 2.21–2.46 Å
   O: 4 Y at 2.21–2.46 Å
F) Pnma, 63.1 Å³ per formula unit, relative energy 46.8 kJ/mol; a = 5.955 Å, b = 3.302 Å, c = 12.837 Å
   Y: 7 to 8 O at 2.22–2.64 Å
   O: 5 Y at 2.22–2.64 Å

* * *

## Crystal structures of LiY3P3O12 (±12 kJ/mol)

1) P1, 253.6 Å³ per formula unit, energy above the lowest 0.0 kJ/mol; a = 6.347 Å, b = 6.716 Å, c = 6.822 Å, α = 119.2 °, β = 91.1 °, γ = 91.0 °
   Li: 2 O at 1.90–1.92 Å
   Y: 7 to 8 O at 2.24–2.74 Å
   P: 4 O at 1.51–1.55 Å
   O: 1 P at 1.51–1.55 Å, 1 to 2 Y at 2.24–2.74 Å, 0 to 1 Li at 1.90–1.92 Å
2) C2, 257.5 Å³ per formula unit, energy above the lowest 140.6 kJ/mol; a = 6.920 Å, b = 11.722 Å, c = 6.350 Å, β = 90.3 °
   Li: 4 O at 1.82–1.96 Å
   Y: 7 to 8 O at 2.24–2.61 Å
   P: 4 O at 1.51–1.55 Å
   O: 1 P at 1.51–1.55 Å, 1 to 2 Y at 2.24–2.61 Å, 0 to 1 Li at 1.82–1.96 Å

* * *

## Crystal structures of Y3P (±3 kJ/mol)

1) Pm-3m, 94.0 Å³ per formula unit, relative energy 4.7 kJ/mol; a = 4.546 Å
   Y (0.500, 0.000, 0.000): 4 P at 3.21 Å, 14 Y at 3.21–4.55 Å
   P (0.500, 0.500, 0.500): 12 Y at 3.21 Å
2) I4/mmm, 99.1 Å³ per formula unit, relative energy 0.0 kJ/mol; a = 4.374 Å, c = 10.363 Å
   Y (0.500, 0.000, 0.750): 12 Y at 3.09–4.37 Å, 4 P at 3.39 Å
   Y (0.500, 0.500, 0.000): 4 P at 3.09 Å, 12 Y at 3.39–4.37 Å
   P (0.500, 0.500, 0.500): 12 Y at 3.09–3.39 Å